# Relaxed crystal structure (calculated, from a machine-learned potential, ±0.05 eV/atom)

Zn3H7As2O12
Space group P2_1/c (No. 14), 96 atoms in the conventional cell
Cell: a = 5.182 Å, b = 10.456 Å, c = 18.953 Å, β = 103.92 °
Zn ×4 at 0.7147 0.2790 0.2476
Zn ×4 at 0.2885 0.3580 0.4846
Zn ×4 at 0.2236 0.6527 0.0142
As ×4 at 0.6879 0.4319 0.3971
As ×4 at 0.6356 0.6200 0.9100
H ×4 at 0.1440 0.3835 0.2149
H ×4 at 0.9448 0.5285 0.7280
H ×4 at 0.4379 0.0453 0.2427
H ×4 at 0.9255 0.1151 0.3555
H ×4 at 0.2680 0.8810 0.8625
H ×4 at 0.1520 0.1663 0.3220
H ×4 at 0.9941 0.8104 0.8390
O ×4 at 0.5790 0.4158 0.3070
O ×4 at 0.6336 0.6893 0.8302
O ×4 at 0.0148 0.4514 0.4210
O ×4 at 0.3351 0.6210 0.9268
O ×4 at 0.7555 0.0290 0.4093
O ×4 at 0.5362 0.9413 0.9240
O ×4 at 0.5831 0.3053 0.4401
O ×4 at 0.8462 0.7004 0.9791
O ×4 at 0.9906 0.4121 0.2325
O ×4 at 0.4433 0.1273 0.2715
O ×4 at 0.9898 0.1915 0.3352
O ×4 at 0.1333 0.8491 0.8200
Volume 249.2 Å³ per formula unit, formation energy -1.349 eV/atom